# Relaxed crystal structure (computed, ±0.03 eV per atom)

### RbK2TaCl6
Space group Fm-3m (No. 225), 40 atoms in the conventional cell
Cell: a = 10.894 Å
K ×8 at 0.7500 0.2500 0.2500; neighbours 12 Cl at 3.86 Å
Rb ×4 at 0.0000 0.0000 0.5000; neighbours 6 Cl at 2.99 Å
Ta ×4 at 0.0000 0.5000 0.5000; neighbours 6 Cl at 2.46 Å
Cl ×24 at 0.2256 0.0000 0.0000; neighbours 1 Ta at 2.46 Å, 1 Rb at 2.99 Å, 4 K at 3.86 Å
Volume 323.2 Å³ per formula unit, formation energy -17.75 eV per formula unit

# Relaxed crystal structure (±0.7 kcal/mol per atom)

K2ReCl6
Space group Fm-3m (No. 225), 36 atoms in the conventional cell
Cell: a = 9.705 Å
K ×8 at 0.2500 0.2500 0.2500; neighbours 12 Cl at 3.43 Å
Re ×4 at 0.5000 0.0000 0.5000; neighbours 6 Cl at 2.35 Å
Cl ×24 at 0.0000 0.5000 0.2576; neighbours 1 Re at 2.35 Å, 4 K at 3.43 Å
Volume 228.5 Å³ per formula unit, formation energy -316 kcal/mol
Same arrangement of atoms: Y2CrH6, K2SeBr6, K2MnCl6, Cs2WBr6